Relaxed crystal structure (computed, ±0.05 eV per atom)

### Tb5Rh4Ge10
Space group P4/mbm (No. 127), 38 atoms in the conventional cell
Cell: a = 12.892 Å, c = 4.280 Å
Tb ×2 at 0.0000 0.0000 0.0000; neighbours 12 Ge at 2.96–3.32 Å, 4 Rh at 3.17 Å, 2 Tb at 4.28 Å
Tb ×4 at 0.1754 0.6754 0.5000; neighbours 8 Ge at 2.91–3.09 Å, 4 Rh at 3.09 Å, 5 Tb at 3.80–4.28 Å
Tb ×4 at 0.3877 0.8877 0.5000; neighbours 10 Ge at 3.20–3.30 Å, 4 Rh at 3.31 Å, 6 Tb at 3.80–4.28 Å
Ge ×4 at 0.0671 0.5671 0.0000; neighbours 1 Ge at 2.45 Å, 2 Rh at 2.49 Å, 6 Tb at 2.91–3.20 Å
Ge ×8 at 0.1609 0.2008 0.0000; neighbours 2 Rh at 2.43–2.54 Å, 1 Ge at 2.52 Å, 5 Tb at 3.02–3.32 Å
Ge ×8 at 0.1584 0.0022 0.5000; neighbours 2 Rh at 2.43 Å, 4 Tb at 2.96–3.30 Å
Rh ×8 at 0.2448 0.0222 0.0000; neighbours 5 Ge at 2.43–2.54 Å, 5 Tb at 3.09–3.31 Å
Volume 355.6 Å³ per formula unit, formation energy -16.78 eV per formula unit
Same arrangement of atoms: Yb5Co4Ge10, Sc5Co4Si10, Y5Os4Ge10, Dy5Ir4Si10